Relaxed crystal structure (computed, ±0.03 eV per atom)

### Na6La3TaSi4S2O24
Space group P1 (No. 1), 120 atoms in the conventional cell
Cell: a = 9.032 Å, b = 9.257 Å, c = 22.725 Å, α = 89.33 °, β = 89.89 °, γ = 61.13 °
Na: neighbours 5 to 8 O at 2.19–3.05 Å
La: neighbours 6 to 8 O at 2.26–3.32 Å
Ta: neighbours 6 O at 1.89–2.24 Å
Si: neighbours 4 O at 1.59–1.71 Å
S: neighbours 4 O at 1.45–1.51 Å
O: neighbours 0 to 1 Si at 1.59–1.71 Å, 0 to 2 La at 2.26–3.32 Å, 0 to 1 S at 1.45–1.51 Å, 0 to 3 Na at 2.19–3.05 Å, 0 to 1 Ta at 1.89–2.24 Å
Volume 554.6 Å³ per formula unit, formation energy -111.54 eV per formula unit